## Crystal structures (computed, ±0.05 eV per atom)

Er3Rh2Ge2
Space group Pbcm (No. 57), 28 atoms in the conventional cell
Cell: a = 5.490 Å, b = 7.640 Å, c = 13.108 Å
Er ×4 at 0.6293 0.7620 0.2500; neighbours 5 Ge at 2.96–3.28 Å, 4 Rh at 2.99–3.01 Å, 8 Er at 3.46–4.08 Å
Er ×8 at 0.1447 0.8981 0.1008; neighbours 4 Rh at 2.85–3.05 Å, 5 Ge at 2.93–3.34 Å, 8 Er at 3.45–4.14 Å
Ge ×4 at 0.1278 0.6132 0.2500; neighbours 2 Rh at 2.53 Å, 7 Er at 2.93–3.00 Å
Ge ×4 at 0.6649 0.7500 0.0000; neighbours 4 Rh at 2.55 Å, 8 Er at 3.16–3.34 Å
Rh ×8 at 0.3721 0.5432 0.0919; neighbours 3 Ge at 2.53–2.56 Å, 6 Er at 2.85–3.05 Å, 1 Rh at 2.87 Å
Volume 137.4 Å³ per formula unit, formation energy -7.06 eV per formula unit

Li7CoMn4O12
Space group C2/m (No. 12), 48 atoms in the conventional cell
Cell: a = 5.019 Å, b = 8.440 Å, c = 9.580 Å, β = 98.42 °
Li ×2 at 0.5000 0.0000 0.0000; neighbours 6 O at 2.04–2.09 Å
Li ×4 at 0.2354 0.0000 0.2439; neighbours 6 O at 1.99–2.29 Å
Li ×8 at 0.2464 0.3373 0.2465; neighbours 6 O at 1.99–2.21 Å
Mn ×4 at 0.5000 0.6678 0.0000; neighbours 6 O at 1.90–1.92 Å
Mn ×4 at 0.5000 0.1699 0.5000; neighbours 6 O at 1.91–2.14 Å
Co ×2 at 0.5000 0.5000 0.5000; neighbours 6 O at 1.92–1.96 Å
O ×4 at 0.3901 0.5000 0.1116; neighbours 2 Mn at 1.90 Å, 4 Li at 1.99–2.09 Å
O ×4 at 0.3622 0.0000 0.6080; neighbours 2 Mn at 1.95 Å, 1 Co at 1.96 Å, 3 Li at 2.09–2.29 Å
O ×8 at 0.3506 0.8224 0.1113; neighbours 2 Mn at 1.91 Å, 4 Li at 1.99–2.21 Å
O ×8 at 0.3967 0.3345 0.6180; neighbours 2 Mn at 1.91–2.14 Å, 1 Co at 1.92 Å, 3 Li at 2.05–2.14 Å
Volume 200.7 Å³ per formula unit, formation energy -50.72 eV per formula unit

---

## Crystal structure (±0.03 eV/atom)

### Cs2AgNdI6
Space group Fm-3m (No. 225), 40 atoms in the conventional cell
Cell: a = 12.036 Å
Cs ×8 at 0.2500 0.7500 0.7500; neighbours 12 I at 4.26 Å
Nd ×4 at 0.5000 0.0000 0.5000; neighbours 6 I at 3.05 Å
Ag ×4 at 0.5000 0.0000 0.0000; neighbours 6 I at 2.97 Å
I ×24 at 0.7466 0.0000 0.0000; neighbours 1 Ag at 2.97 Å, 1 Nd at 3.05 Å, 4 Cs at 4.26 Å
Volume 435.9 Å³ per formula unit, formation energy -1.442 eV/atom
Same arrangement of atoms: Sr2SmUO6, Rb2CuMoBr6, Sr2DyUO6, K2CuInCl6